Crystal structures (computed, ±1.2 kcal/mol per atom)

### Ba5Cd2Sb4O2
Space group C2/m (No. 12), 26 atoms in the conventional cell
Cell: a = 17.081 Å, b = 4.915 Å, c = 12.132 Å, β = 132.43 °
Ba ×4 at 0.4721 0.5000 0.2959; neighbours 1 O at 2.55 Å, 7 Sb at 3.45–4.25 Å, 3 Cd at 3.64–3.79 Å
Ba ×4 at 0.1992 0.5000 0.3497; neighbours 3 O at 2.64–3.08 Å, 5 Sb at 3.66–4.23 Å, 2 Cd at 4.31 Å
Ba ×2 at 0.5000 0.5000 0.0000; neighbours 2 O at 2.77 Å, 4 Sb at 3.43 Å, 2 Cd at 3.62 Å
Cd ×4 at 0.7392 0.0000 0.8767; neighbours 4 Sb at 2.80–2.93 Å, 6 Ba at 3.62–4.31 Å
Sb ×4 at 0.6355 0.0000 0.9905; neighbours 3 Cd at 2.89–2.93 Å, 7 Ba at 3.43–4.25 Å
Sb ×4 at 0.6080 0.0000 0.5657; neighbours 1 Cd at 2.80 Å, 1 Sb at 2.87 Å, 7 Ba at 3.45–3.85 Å
O ×4 at 0.3735 0.5000 0.6928; neighbours 5 Ba at 2.55–3.08 Å
Volume 375.9 Å³ per formula unit, formation energy -463 kcal/mol

### Ba3CdSi2O8
Space group P-3m1 (No. 164), 14 atoms in the conventional cell
Cell: a = 5.702 Å, c = 7.330 Å
Ba ×2 at 0.3333 0.6667 0.6668; neighbours 10 O at 2.47–3.05 Å
Ba ×1 at 0.0000 0.0000 0.0000; neighbours 12 O at 2.86–3.29 Å
Cd ×1 at 0.0000 0.0000 0.5000; neighbours 6 O at 2.27 Å
Si ×2 at 0.3333 0.6667 0.2213; neighbours 4 O at 1.60–1.65 Å
O ×2 at 0.3333 0.6667 0.0036; neighbours 1 Si at 1.60 Å, 4 Ba at 2.47–3.29 Å
O ×6 at 0.1791 0.8209 0.3062; neighbours 1 Si at 1.65 Å, 1 Cd at 2.27 Å, 4 Ba at 2.86–3.05 Å
Volume 206.4 Å³ per formula unit, formation energy -999 kcal/mol

### Ba2CdUO6
Space group Fm-3m (No. 225), 40 atoms in the conventional cell
Cell: a = 8.601 Å
Ba ×8 at 0.7500 0.7500 0.2500; neighbours 12 O at 3.04 Å
U ×4 at 0.0000 0.0000 0.5000; neighbours 6 O at 2.06 Å
Cd ×4 at 0.0000 0.0000 0.0000; neighbours 6 O at 2.24 Å
O ×24 at 0.0000 0.0000 0.2604; neighbours 1 U at 2.06 Å, 1 Cd at 2.24 Å, 4 Ba at 3.04 Å
Volume 159.0 Å³ per formula unit, formation energy -696 kcal/mol

### Ba2CdPb
Space group Fm-3m (No. 225), 16 atoms in the conventional cell
Cell: a = 8.401 Å
Ba ×8 at 0.2500 0.7500 0.2500; neighbours 4 Cd at 3.64 Å, 4 Pb at 3.64 Å, 6 Ba at 4.20 Å
Cd ×4 at 0.0000 0.0000 0.0000; neighbours 8 Ba at 3.64 Å
Pb ×4 at 0.5000 0.5000 0.5000; neighbours 8 Ba at 3.64 Å
Volume 148.2 Å³ per formula unit, formation energy -54 kcal/mol

* * *

Crystal structure (±0.05 eV/atom)

### BaPtCd2
Space group Cmcm (No. 63), 16 atoms in the conventional cell
Cell: a = 4.467 Å, b = 11.052 Å, c = 8.184 Å
Ba ×4 at 0.5000 0.0602 0.7500; neighbours 3 Pt at 3.11–3.29 Å, 10 Cd at 3.50–3.64 Å, 4 Ba at 4.30–4.47 Å
Cd ×8 at 0.0000 0.1570 0.0564; neighbours 3 Pt at 2.83–2.85 Å, 4 Cd at 3.17–3.59 Å, 5 Ba at 3.50–3.64 Å
Pt ×4 at 0.0000 0.2791 0.7500; neighbours 6 Cd at 2.83–2.85 Å, 3 Ba at 3.11–3.29 Å
Volume 101.0 Å³ per formula unit, formation energy -0.508 eV/atom